Relaxed crystal structures (computed, from a machine-learned potential, ±1.2 kcal/mol per atom)

### Ir3Se
Space group I4/mmm (No. 139), 8 atoms in the conventional cell
Cell: a = 3.965 Å, c = 7.512 Å
Ir ×4 at 0.5000 0.0000 0.7500
Ir ×2 at 0.5000 0.5000 0.0000
Se ×2 at 0.5000 0.5000 0.5000
Volume 59.1 Å³ per formula unit, formation energy 58 kcal/mol

### V2MoTc
Space group P4/mmm (No. 123), 4 atoms in the conventional cell
Cell: a = 4.296 Å, c = 3.035 Å
V ×2 at 0.5000 0.0000 0.0000
Tc ×1 at 0.0000 0.0000 0.5000
Mo ×1 at 0.5000 0.5000 0.5000
Volume 56.0 Å³ per formula unit, formation energy −26 kcal/mol
Same arrangement of atoms: Hf2MnRe, Hf2TiIr, Ti2CrCo, Ta2CrTc

### Sn2Nb2Si3S3O24
Space group P1 (No. 1), 102 atoms in the conventional cell
Cell: a = 8.614 Å, b = 8.625 Å, c = 22.094 Å, α = 89.54 °, β = 89.79 °, γ = 60.21 °
Nb: neighbours 6 O at 1.81–2.29 Å
Si: neighbours 4 O at 1.57–1.70 Å
Sn: neighbours 6 O at 1.90–2.30 Å
S: neighbours 4 O at 1.43–1.50 Å
O: neighbours 0 to 1 S at 1.43–1.50 Å, 0 to 1 Sn at 1.90–2.30 Å, 0 to 1 Si at 1.57–1.70 Å, 0 to 1 Nb at 1.81–2.29 Å
Volume 474.8 Å³ per formula unit, formation energy −1734 kcal/mol


Relaxed crystal structures (±0.05 eV per atom)

### NaMg14Mo
Space group P-6m2 (No. 187), 16 atoms in the conventional cell
Cell: a = 6.341 Å, c = 10.111 Å
Na ×1 at 0.0000 0.0000 0.0000
Mg ×3 at 0.0065 0.5032 0.0000
Mg ×3 at 0.9963 0.4981 0.5000
Mg ×6 at 0.1616 0.8384 0.2652
Mg ×2 at 0.6667 0.3333 0.2437
Mo ×1 at 0.0000 0.0000 0.5000
Volume 352.0 Å³ per formula unit, formation energy 2.23 eV per formula unit
Same arrangement of atoms: Mg14NbZn, Mg14CrCu, Mg14NiCu, Mg14VSn

### NiCl2
Space group R-3m (No. 166), 9 atoms in the conventional cell
Cell: a = 3.455 Å, c = 17.177 Å
Ni ×3 at 0.6667 0.3333 0.3333
Cl ×6 at 0.0000 0.0000 0.2564
Volume 59.2 Å³ per formula unit, formation energy -3.24 eV per formula unit
Same arrangement of atoms: PbI2, CoCl2, GeI2, CoO2

### Hf5Si4
Space group P4_12_12 (No. 92), 36 atoms in the conventional cell
Cell: a = 7.023 Å, c = 12.803 Å
Hf ×8 at 0.0005 0.1471 0.6266
Hf ×8 at 0.1538 0.5018 0.2828
Hf ×4 at 0.3257 0.3257 0.5000
Si ×8 at 0.1457 0.2046 0.8233
Si ×8 at 0.1980 0.4527 0.6863
Volume 157.9 Å³ per formula unit, formation energy -7.79 eV per formula unit
Same arrangement of atoms: Zr5Si4, Ti5Si4, Zr5Ge4